## Lowest-energy products of mixtures of solids, 0 K (calculated)

As2Se3 + 3 Cd ⟶ 2 As + 3 CdSe   −368 ± 30 kJ/mol
3 OsCl4 + 4 Pm ⟶ 3 Os + 4 PmCl3   −3159 ± 40 kJ/mol
KBr + Ru: no products of lower energy found
MgCl2 + Cr: no products of lower energy found